## Relaxed crystal structures (calculated, ±0.7 kcal/mol per atom)

### Ba2CoSi2O7
Space group C2/c (No. 15), 48 atoms in the conventional cell
Cell: a = 8.424 Å, b = 10.674 Å, c = 8.453 Å, β = 111.59 °
Ba ×8 at 0.2263 0.9579 0.4740; neighbours 8 O at 2.69–2.92 Å
Co ×4 at 0.5000 0.2416 0.7500; neighbours 4 O at 1.96 Å
Si ×8 at 0.6137 0.7828 0.6382; neighbours 4 O at 1.60–1.67 Å
O ×4 at 0.5000 0.1654 0.2500; neighbours 2 Si at 1.67 Å, 2 Ba at 2.92 Å
O ×8 at 0.4730 0.8537 0.0436; neighbours 1 Si at 1.63 Å, 1 Co at 1.96 Å, 2 Ba at 2.79–2.82 Å
O ×8 at 0.3902 0.6328 0.8670; neighbours 1 Si at 1.60 Å, 3 Ba at 2.69–2.85 Å
O ×8 at 0.1991 0.8443 0.7628; neighbours 1 Si at 1.63 Å, 1 Co at 1.97 Å, 2 Ba at 2.72–2.81 Å
Volume 176.7 Å³ per formula unit, formation energy -842 kcal/mol

### BaCo2Si2O7
Space group C2/c (No. 15), 96 atoms in the conventional cell
Cell: a = 7.184 Å, b = 12.726 Å, c = 13.703 Å, β = 90.21 °
Ba ×8 at 0.3040 0.5188 0.3782; neighbours 9 O at 2.69–3.40 Å
Co ×8 at 0.4672 0.7301 0.9889; neighbours 5 O at 1.98–2.31 Å
Co ×4 at 0.5000 0.7273 0.7500; neighbours 4 O at 1.97 Å
Co ×4 at 0.5000 0.7295 0.2500; neighbours 4 O at 2.01 Å
Si ×8 at 0.1756 0.6053 0.1189; neighbours 4 O at 1.60–1.66 Å
Si ×8 at 0.7089 0.8765 0.1340; neighbours 4 O at 1.62–1.66 Å
O ×8 at 0.8778 0.8897 0.0574; neighbours 1 Si at 1.62 Å, 1 Co at 1.99 Å, 2 Ba at 2.77–2.95 Å
O ×8 at 0.7780 0.8630 0.2463; neighbours 1 Si at 1.62 Å, 1 Co at 1.97 Å, 1 Ba at 2.69 Å
O ×8 at 0.5849 0.9857 0.1219; neighbours 2 Si at 1.66 Å, 1 Ba at 2.83 Å
O ×8 at 0.9940 0.6814 0.1335; neighbours 1 Si at 1.64 Å, 2 Co at 1.97–2.04 Å, 1 Ba at 2.98 Å
O ×8 at 0.2495 0.6357 0.0111; neighbours 1 Si at 1.62 Å, 2 Co at 2.00–2.31 Å, 1 Ba at 2.71 Å
O ×8 at 0.0732 0.7235 0.6150; neighbours 1 Si at 1.62 Å, 2 Co at 1.98–2.02 Å, 1 Ba at 3.40 Å
O ×8 at 0.3312 0.6140 0.2025; neighbours 1 Si at 1.60 Å, 1 Co at 2.01 Å, 2 Ba at 2.70–3.09 Å
Volume 156.6 Å³ per formula unit, formation energy -732 kcal/mol

### Ba8CoTi3Si8O32
Space group P4 (No. 75), 52 atoms in the conventional cell
Cell: a = 12.034 Å, c = 5.180 Å
Ba ×4 at 0.2513 0.9223 0.9941; neighbours 10 O at 2.66–3.37 Å
Ba ×4 at 0.7505 0.4218 0.9961; neighbours 10 O at 2.66–3.36 Å
Ti ×2 at 0.5000 0.0000 0.5376; neighbours 5 O at 1.69–1.97 Å
Ti ×1 at 0.5000 0.5000 0.5410; neighbours 5 O at 1.68–1.97 Å
Co ×1 at 0.0000 0.0000 0.5541; neighbours 5 O at 1.73–1.95 Å
Si ×4 at 0.2476 0.1210 0.5178; neighbours 4 O at 1.59–1.66 Å
Si ×4 at 0.7497 0.6216 0.5156; neighbours 4 O at 1.59–1.66 Å
O ×2 at 0.5000 0.0000 0.2120; neighbours 1 Ti at 1.69 Å, 4 Ba at 3.33 Å
O ×1 at 0.5000 0.5000 0.2159; neighbours 1 Ti at 1.68 Å, 4 Ba at 3.36 Å
O ×1 at 0.0000 0.0000 0.2193; neighbours 1 Co at 1.73 Å, 4 Ba at 3.37 Å
O ×4 at 0.2459 0.1221 0.2112; neighbours 1 Si at 1.59 Å, 3 Ba at 2.66–2.84 Å
O ×4 at 0.7491 0.6227 0.2090; neighbours 1 Si at 1.59 Å, 3 Ba at 2.66–2.81 Å
O ×4 at 0.1413 0.0658 0.6599; neighbours 1 Si at 1.62 Å, 1 Co at 1.95 Å, 2 Ba at 2.78–2.93 Å
O ×4 at 0.6422 0.5652 0.6505; neighbours 1 Si at 1.62 Å, 1 Ti at 1.97 Å, 2 Ba at 2.81–2.96 Å
O ×4 at 0.5648 0.1422 0.6475; neighbours 1 Si at 1.62 Å, 1 Ti at 1.96 Å, 2 Ba at 2.81–2.95 Å
O ×4 at 0.0649 0.6427 0.6458; neighbours 1 Si at 1.62 Å, 1 Ti at 1.97 Å, 2 Ba at 2.80–2.97 Å
O ×4 at 0.2501 0.2501 0.6314; neighbours 2 Si at 1.66 Å, 2 Ba at 2.80 Å
Volume 750.2 Å³ per formula unit, formation energy -3877 kcal/mol

### BaCo4SmO12
Space group Pm (No. 6), 18 atoms in the conventional cell
Cell: a = 5.392 Å, b = 7.424 Å, c = 5.394 Å, β = 90.16 °
Ba ×1 at 0.5008 0.5000 0.5007; neighbours 12 O at 2.67–2.86 Å
Sm ×1 at 0.0091 0.0000 0.9908; neighbours 12 O at 2.50–2.89 Å
Co ×2 at 0.5022 0.2507 0.0007; neighbours 6 O at 1.80–2.02 Å
Co ×2 at 0.0011 0.7495 0.4964; neighbours 6 O at 1.80–2.05 Å
O ×2 at 0.7462 0.7667 0.7754; neighbours 2 Co at 1.80–2.05 Å, 1 Sm at 2.52 Å, 1 Ba at 2.80 Å
O ×2 at 0.2538 0.7657 0.2271; neighbours 2 Co at 1.82–2.00 Å, 1 Sm at 2.53 Å, 1 Ba at 2.80 Å
O ×2 at 0.7749 0.2239 0.2520; neighbours 2 Co at 1.80–2.01 Å, 1 Sm at 2.52 Å, 1 Ba at 2.86 Å
O ×2 at 0.2260 0.2441 0.7468; neighbours 2 Co at 1.81–2.02 Å, 1 Sm at 2.53 Å, 1 Ba at 2.75 Å
O ×1 at 0.4726 0.0000 0.9906; neighbours 2 Co at 1.87 Å, 2 Sm at 2.50–2.89 Å
O ×1 at 0.5065 0.5000 0.0044; neighbours 2 Co at 1.85 Å, 2 Ba at 2.68–2.72 Å
O ×1 at 0.0063 0.0000 0.5274; neighbours 2 Co at 1.87 Å, 2 Sm at 2.50–2.89 Å
O ×1 at 0.9963 0.5000 0.4894; neighbours 2 Co at 1.85 Å, 2 Ba at 2.67–2.72 Å
Volume 215.9 Å³ per formula unit, formation energy -512 kcal/mol

### BaCo2SmO6
Space group P4/mmm (No. 123), 10 atoms in the conventional cell
Cell: a = 3.862 Å, c = 7.482 Å
Ba ×1 at 0.5000 0.5000 0.5000; neighbours 12 O at 2.73–2.83 Å
Sm ×1 at 0.5000 0.5000 0.0000; neighbours 12 O at 2.55–2.73 Å
Co ×2 at 0.0000 0.0000 0.2478; neighbours 6 O at 1.85–1.94 Å
O ×4 at 0.0000 0.5000 0.2228; neighbours 2 Co at 1.94 Å, 2 Sm at 2.55 Å, 2 Ba at 2.83 Å
O ×1 at 0.0000 0.0000 0.5000; neighbours 2 Co at 1.89 Å, 4 Ba at 2.73 Å
O ×1 at 0.0000 0.0000 0.0000; neighbours 2 Co at 1.85 Å, 4 Sm at 2.73 Å
Volume 111.6 Å³ per formula unit, formation energy -504 kcal/mol
Same arrangement of atoms: BaNdMn2O6

### Ba4Sr2Co4Sm2O15
Space group Cc (No. 9), 108 atoms in the conventional cell
Cell: a = 11.558 Å, b = 19.906 Å, c = 6.775 Å, β = 90.18 °
Ba ×4 at 0.4991 0.6768 0.6678; neighbours 10 O at 2.71–3.20 Å
Ba ×4 at 0.7396 0.9127 0.6717; neighbours 10 O at 2.71–3.21 Å
Ba ×4 at 0.2639 0.9137 0.6628; neighbours 10 O at 2.70–3.28 Å
Ba ×4 at 0.5007 0.8342 0.9767; neighbours 12 O at 2.65–3.17 Å
Sr ×4 at 0.9996 0.9998 0.5058; neighbours 6 O at 2.44–2.58 Å
Sr ×4 at 0.2884 0.7627 0.3259; neighbours 8 O at 2.44–2.68 Å
Sm ×4 at 0.5003 0.9764 0.3293; neighbours 8 O at 2.31–2.56 Å
Sm ×4 at 0.7148 0.7628 0.3315; neighbours 8 O at 2.29–2.59 Å
Co ×4 at 0.4997 0.8344 0.5073; neighbours 6 O at 1.90–2.02 Å
Co ×4 at 0.5013 0.6755 0.1638; neighbours 4 O at 1.80–1.93 Å
Co ×4 at 0.7388 0.9122 0.1677; neighbours 4 O at 1.79–1.93 Å
Co ×4 at 0.2606 0.9112 0.1579; neighbours 4 O at 1.80–1.93 Å
O ×4 at 0.5069 0.7526 0.3365; neighbours 2 Co at 1.93–2.00 Å, 1 Sm at 2.41 Å, 1 Sr at 2.53 Å, 2 Ba at 2.71–2.93 Å
O ×4 at 0.6222 0.8760 0.3414; neighbours 2 Co at 1.93–1.99 Å, 2 Sm at 2.45–2.50 Å, 2 Ba at 2.71–2.96 Å
O ×4 at 0.3806 0.8793 0.3334; neighbours 2 Co at 1.93–2.02 Å, 1 Sm at 2.38 Å, 1 Sr at 2.55 Å, 2 Ba at 2.70–2.93 Å
O ×4 at 0.5001 0.9163 0.6604; neighbours 1 Co at 1.93 Å, 2 Sm at 2.42–2.54 Å, 3 Ba at 2.69–2.77 Å
O ×4 at 0.3793 0.7936 0.6663; neighbours 1 Co at 1.94 Å, 1 Sm at 2.48 Å, 1 Sr at 2.60 Å, 3 Ba at 2.65–2.74 Å
O ×4 at 0.6211 0.7936 0.6535; neighbours 1 Co at 1.90 Å, 1 Sm at 2.51 Å, 1 Sr at 2.52 Å, 3 Ba at 2.72–2.74 Å
O ×4 at 0.4877 0.4068 0.7706; neighbours 1 Co at 1.80 Å, 2 Sr at 2.45–2.58 Å, 3 Ba at 2.95–3.28 Å
O ×4 at 0.1423 0.0430 0.7652; neighbours 1 Co at 1.80 Å, 2 Sr at 2.47–2.55 Å, 3 Ba at 3.01–3.20 Å
O ×4 at 0.8593 0.0419 0.7658; neighbours 1 Co at 1.79 Å, 2 Sr at 2.44–2.54 Å, 3 Ba at 2.99–3.21 Å
O ×4 at 0.3664 0.3029 0.5149; neighbours 1 Co at 1.90 Å, 1 Sm at 2.29 Å, 1 Sr at 2.64 Å, 3 Ba at 2.84–3.15 Å
O ×4 at 0.3681 0.0317 0.5272; neighbours 1 Co at 1.91 Å, 2 Sm at 2.31–2.56 Å, 3 Ba at 2.80–3.10 Å
O ×4 at 0.7673 0.1656 0.5423; neighbours 1 Co at 1.80 Å, 1 Sr at 2.44 Å, 1 Sm at 2.50 Å, 3 Ba at 2.82–3.11 Å
O ×4 at 0.2275 0.1628 0.5128; neighbours 1 Co at 1.81 Å, 1 Sm at 2.34 Å, 1 Sr at 2.68 Å, 3 Ba at 2.85–3.17 Å
O ×4 at 0.6322 0.3041 0.5345; neighbours 1 Co at 1.80 Å, 1 Sr at 2.44 Å, 1 Sm at 2.59 Å, 3 Ba at 2.80–3.17 Å
O ×4 at 0.6321 0.0312 0.5338; neighbours 1 Co at 1.90 Å, 2 Sm at 2.33–2.52 Å, 3 Ba at 2.82–3.10 Å
Volume 389.7 Å³ per formula unit, formation energy -1606 kcal/mol

### Ba3Co8Sn3O20
Space group C2/m (No. 12), 68 atoms in the conventional cell
Cell: a = 16.068 Å, b = 11.892 Å, c = 5.252 Å, β = 107.57 °
Ba ×4 at 0.2236 0.0000 0.7431; neighbours 10 O at 2.64–3.55 Å
Ba ×2 at 0.5000 0.0000 0.0000; neighbours 8 O at 2.66–3.37 Å
Co ×8 at 0.3546 0.1324 0.3456; neighbours 4 O at 1.82–1.91 Å
Co ×8 at 0.6462 0.7221 0.1640; neighbours 4 O at 1.79–1.97 Å
Sn ×2 at 0.0000 0.0000 0.0000; neighbours 6 O at 2.03–2.06 Å
Sn ×4 at 0.5000 0.6430 0.5000; neighbours 6 O at 1.99–2.16 Å
O ×4 at 0.4045 0.0000 0.4888; neighbours 2 Co at 1.82 Å, 3 Ba at 2.66–3.55 Å
O ×4 at 0.0659 0.0000 0.3968; neighbours 3 Sn at 2.03–2.16 Å, 1 Ba at 2.64 Å
O ×8 at 0.4150 0.2502 0.5764; neighbours 2 Co at 1.91–1.93 Å, 1 Sn at 1.99 Å
O ×8 at 0.2384 0.1356 0.3249; neighbours 2 Co at 1.79–1.84 Å, 2 Ba at 2.79–3.40 Å
O ×8 at 0.6421 0.8602 0.0082; neighbours 2 Co at 1.83–1.88 Å, 2 Ba at 2.72–2.81 Å
O ×8 at 0.5746 0.6201 0.8888; neighbours 1 Co at 1.97 Å, 2 Sn at 2.05 Å, 1 Ba at 3.08 Å
Volume 478.4 Å³ per formula unit, formation energy -1365 kcal/mol

### BaSr3Co4O12
Space group Pmm2 (No. 25), 20 atoms in the conventional cell
Cell: a = 4.682 Å, b = 5.441 Å, c = 9.413 Å
Ba ×1 at 0.0000 0.5000 0.1666; neighbours 12 O at 2.72–2.90 Å
Sr ×1 at 0.0000 0.0000 0.6670; neighbours 12 O at 2.66–2.88 Å
Sr ×1 at 0.5000 0.0000 0.3360; neighbours 12 O at 2.72–2.92 Å
Sr ×1 at 0.5000 0.5000 0.8316; neighbours 12 O at 2.68–2.88 Å
Co ×2 at 0.2489 0.5000 0.5040; neighbours 6 O at 1.86 Å, 2 Co at 2.33–2.35 Å
Co ×2 at 0.2490 0.0000 0.9959; neighbours 6 O at 1.86 Å, 2 Co at 2.33–2.35 Å
O ×1 at 0.5000 0.5000 0.3493; neighbours 2 Co at 1.87 Å, 2 Sr at 2.72 Å, 2 Ba at 2.90 Å
O ×1 at 0.5000 0.0000 0.8423; neighbours 2 Co at 1.86 Å, 4 Sr at 2.72–2.86 Å
O ×1 at 0.0000 0.0000 0.1510; neighbours 2 Co at 1.87 Å, 2 Ba at 2.72 Å, 2 Sr at 2.92 Å
O ×1 at 0.0000 0.5000 0.6586; neighbours 2 Co at 1.86 Å, 4 Sr at 2.72–2.85 Å
O ×2 at 0.5000 0.7698 0.0739; neighbours 2 Co at 1.87 Å, 2 Sr at 2.71–2.77 Å, 2 Ba at 2.90 Å
O ×2 at 0.5000 0.2679 0.5801; neighbours 2 Co at 1.87 Å, 4 Sr at 2.68–2.88 Å
O ×2 at 0.0000 0.7355 0.4289; neighbours 2 Co at 1.87 Å, 3 Sr at 2.66–2.88 Å, 1 Ba at 2.78 Å
O ×2 at 0.0000 0.2296 0.9160; neighbours 2 Co at 1.87 Å, 3 Sr at 2.66–2.88 Å, 1 Ba at 2.78 Å
Volume 239.8 Å³ per formula unit, formation energy -919 kcal/mol

---

## Crystal structures of Ba2Co2O5 (±6 kJ/mol)

a) P1, 131.6 Å³ per formula unit, relative energy 2.4 kJ/mol; a = 5.681 Å, b = 5.777 Å, c = 8.837 Å, α = 73.4 °, β = 72.0 °, γ = 89.5 °
   Ba: 9 to 11 O at 2.56–3.45 Å
   Co: 4 to 6 O at 1.75–2.26 Å
   O: 1 to 2 Co at 1.75–2.26 Å, 3 to 4 Ba at 2.56–3.45 Å
b) C2/c, 130.2 Å³ per formula unit, relative energy 0.0 kJ/mol; a = 16.628 Å, b = 5.822 Å, c = 5.721 Å, β = 109.9 °
   Ba: 10 O at 2.62–3.25 Å
   Co: 4 to 6 O at 1.80–2.24 Å
   O: 2 Co at 1.80–2.24 Å, 4 Ba at 2.62–3.25 Å

---

## Crystal structures of Ba8Co7O19 (±5 kcal/mol)

A) Cc, 486.8 Å³ per formula unit, energy above the lowest 0.0 kcal/mol; a = 17.183 Å, b = 11.408 Å, c = 13.104 Å, β = 130.7 °
   Ba: 9 to 10 O at 2.48–3.55 Å
   Co: 5 to 6 O at 1.80–2.07 Å, 1 to 2 Co at 2.30–2.57 Å
   O: 1 to 2 Co at 1.80–2.07 Å, 3 to 4 Ba at 2.48–3.55 Å
B) P1, 553.2 Å³ per formula unit, energy above the lowest 82.9 kcal/mol; a = 10.709 Å, b = 11.124 Å, c = 11.706 Å, α = 106.0 °, β = 105.7 °, γ = 113.7 °
   Ba: 7 to 11 O at 2.49–3.59 Å
   Co: 3 to 5 O at 1.72–2.41 Å, 0 to 1 Co at 2.48–2.59 Å
   O: 1 to 2 Co at 1.72–2.41 Å, 2 to 4 Ba at 2.49–3.59 Å
C) P1, 490.8 Å³ per formula unit, energy above the lowest 4.6 kcal/mol; a = 10.345 Å, b = 10.393 Å, c = 11.457 Å, α = 106.3 °, β = 105.3 °, γ = 113.3 °
   Ba: 8 to 10 O at 2.52–3.61 Å
   Co: 5 to 6 O at 1.73–2.31 Å, 0 to 2 Co at 2.29–2.57 Å
   O: 1 to 2 Co at 1.73–2.31 Å, 3 to 4 Ba at 2.52–3.61 Å

---

## BaCoR2S5 in I4/mcm (No. 140): R = La, Ce, Pr and Nd (±3 kJ/mol per atom)

compound   a (Å)  c (Å)   volume per formula unit (Å³)  R–S distance (Å)  formation energy (kJ/mol)
BaCoLa2S5  7.919  13.552  212.5                         2.81              -1790
BaCoCe2S5  7.829  13.516  207.1                         2.79              -1776
BaCoPr2S5  7.785  13.505  204.6                         2.77              -1757
BaCoNd2S5  7.753  13.485  202.7                         2.75              -1754

---

## Relaxed crystal structures (±0.05 eV/atom)

### BaCoSiO4
Space group P6_3 (No. 173), 42 atoms in the conventional cell
Cell: a = 9.096 Å, c = 8.620 Å
Ba ×2 at 0.0000 0.0000 0.7451
Ba ×2 at 0.3333 0.6667 0.7782
Ba ×2 at 0.6667 0.3333 0.7838
Co ×6 at 0.9866 0.6726 0.4683
Si ×6 at 0.3284 0.9867 0.5699
O ×6 at 0.1515 0.9154 0.4732
O ×6 at 0.4422 0.9043 0.5126
O ×6 at 0.4345 0.1931 0.5578
O ×6 at 0.9256 0.6532 0.2485
Volume 102.9 Å³ per formula unit, formation energy -2.762 eV/atom

### Mo3WTe2S6
Space group P3m1 (No. 156), 12 atoms in the conventional cell
Cell: a = 3.235 Å, c = 33.599 Å
Te ×1 at 0.3333 0.6667 0.7161
Te ×1 at 0.3333 0.6667 0.6018
Mo ×1 at 0.3333 0.6667 0.1011
Mo ×1 at 0.3333 0.6667 0.4614
Mo ×1 at 0.6667 0.3333 0.2813
W ×1 at 0.6667 0.3333 0.6591
S ×1 at 0.3333 0.6667 0.3270
S ×1 at 0.6667 0.3333 0.0554
S ×1 at 0.6667 0.3333 0.4157
S ×1 at 0.6667 0.3333 0.1469
S ×1 at 0.6667 0.3333 0.5072
S ×1 at 0.3333 0.6667 0.2356
Volume 304.4 Å³ per formula unit, formation energy -0.668 eV/atom

### SrNiNdZrO6
Space group Cm (No. 8), 20 atoms in the conventional cell
Cell: a = 9.703 Å, b = 5.448 Å, c = 5.530 Å, β = 122.89 °
Sr ×2 at 0.2455 0.5000 0.2358
Nd ×2 at 0.2561 0.0000 0.7732
Zr ×2 at 0.0009 0.5000 0.4994
Ni ×2 at 0.4977 0.5000 0.9939
O ×4 at 0.0475 0.7671 0.8012
O ×4 at 0.4521 0.7493 0.1801
O ×2 at 0.2471 0.5000 0.6771
O ×2 at 0.2544 0.0000 0.3574
Volume 122.7 Å³ per formula unit, formation energy -2.985 eV/atom

### MgFe2H2O4
Space group P1 (No. 1), 9 atoms in the conventional cell
Cell: a = 3.191 Å, b = 4.982 Å, c = 5.524 Å, α = 83.46 °, β = 87.88 °, γ = 89.39 °
Mg ×1 at 0.5453 0.9522 0.2230
Fe ×1 at 0.0542 0.4402 0.0255
Fe ×1 at 0.5416 0.3581 0.5230
H ×1 at 0.0097 0.7674 0.5958
H ×1 at 0.2845 0.9954 0.8195
O ×1 at 0.0338 0.1024 0.3708
O ×1 at 0.4479 0.1347 0.8794
O ×1 at 0.0245 0.5790 0.6647
O ×1 at 0.5584 0.5734 0.1869
Volume 87.2 Å³ per formula unit, formation energy -1.589 eV/atom